# Crystal structures (computed, ±1.2 kcal/mol per atom)

### Ba3P2O8
Space group R-3m (No. 166), 39 atoms in the conventional cell
Cell: a = 5.570 Å, c = 20.898 Å
Ba ×6 at 0.3333 0.6667 0.8750; neighbours 10 O at 2.63–2.88 Å
Ba ×3 at 0.0000 0.0000 0.0000; neighbours 12 O at 2.72–3.22 Å
P ×6 at 0.6667 0.3333 0.7409; neighbours 4 O at 1.53–1.55 Å
O ×18 at 0.5159 0.0318 0.7662; neighbours 1 P at 1.55 Å, 4 Ba at 2.72–2.88 Å
O ×6 at 0.6667 0.3333 0.9991; neighbours 1 P at 1.53 Å, 4 Ba at 2.63–3.22 Å
Volume 187.1 Å³ per formula unit, formation energy -984 kcal/mol
Same arrangement of atoms: Sr3P2O8, Sr3As2O8, Ba3Mn2O8, Ca3P2O8

---

### LaRe2Si2
Space group Imma (No. 74), 20 atoms in the conventional cell
Cell: a = 4.109 Å, b = 4.191 Å, c = 21.116 Å
La ×4 at 0.5000 0.2500 0.6640; neighbours 10 Si at 3.17–3.20 Å, 5 Re at 3.34–4.22 Å, 6 La at 4.11–4.19 Å
Re ×4 at 0.0000 0.7500 0.4606; neighbours 3 Si at 2.50–3.03 Å, 8 Re at 2.60–2.94 Å, 2 La at 3.34 Å
Re ×4 at 0.5000 0.7500 0.5361; neighbours 2 Si at 2.51 Å, 8 Re at 2.59–2.94 Å, 3 La at 3.42–4.22 Å
Si ×4 at 0.0000 0.2500 0.2788; neighbours 3 Si at 2.39–2.47 Å, 6 La at 3.17–3.20 Å
Si ×4 at 0.0000 0.7500 0.6041; neighbours 1 Si at 2.47 Å, 5 Re at 2.50–3.03 Å, 4 La at 3.20 Å
Volume 90.9 Å³ per formula unit, formation energy -61 kcal/mol

---

### Zr2MoIr
Space group Fm-3m (No. 225), 16 atoms in the conventional cell
Cell: a = 6.561 Å
Zr ×8 at 0.7500 0.7500 0.7500; neighbours 4 Ir at 2.84 Å, 4 Mo at 2.84 Å, 6 Zr at 3.28 Å
Mo ×4 at 0.0000 0.5000 0.5000; neighbours 8 Zr at 2.84 Å, 6 Ir at 3.28 Å
Ir ×4 at 0.0000 0.0000 0.5000; neighbours 8 Zr at 2.84 Å, 6 Mo at 3.28 Å
Volume 70.6 Å³ per formula unit, formation energy -48 kcal/mol
Same arrangement of atoms: Hf2MnFe, LiScTl2, CaRh2Pb, WTc2Si

---

### VNi
Space group R-3m (No. 166), 6 atoms in the conventional cell
Cell: a = 2.568 Å, c = 12.690 Å
V ×3 at 0.0000 0.0000 0.5000; neighbours 6 V at 2.57 Å, 6 Ni at 2.58 Å
Ni ×3 at 0.3333 0.6667 0.6667; neighbours 6 Ni at 2.57 Å, 6 V at 2.58 Å
Volume 24.2 Å³ per formula unit, formation energy 1 kcal/mol
Same arrangement of atoms: WPt, IrRh, FeAu, TbTh